Average voltages against K, lowest structures at 0 K (calculated, machine-learned potential, ±0.14 V)

| composition without K | step | K per unit of it | voltage against K metal (V) |
| --- | --- | --- | --- |
| MnH8S2O12 | MnH8S2O12 to K2MnH8S2O12 | 0 to 2 | 5.02 |
| Mn2S3O12 | Mn2S3O12 to K2Mn2S3O12 | 0 to 2 | 4.82 |
| SbS2O8 | SbS2O8 to KSbS2O8 | 0 to 1 | 5.14 |
| VS2O8 | VS2O8 to KVS2O8 | 0 to 1 | 5.57 |
| VS2O9 | KVS2O9 to K3V2S4O18 | 1 to 1.5 | 4.49 |
| MnSe2O6 | MnSe2O6 to K2MnSe2O6 | 0 to 2 | 3.63 |

* * *

| composition without K | step | K per unit of it | voltage against K metal (V) |
| --- | --- | --- | --- |
| CuFeS2 | CuFeS2 to KCuFeS2 | 0 to 1 | 2.11 |
| CuS | CuS to KCu2S2 | 0 to 0.5 | 2.28 |
| CuS | KCu2S2 to K3Cu4S4 | 0.5 to 0.75 | 2.15 |
| CuS | K3Cu4S4 to KCuS | 0.75 to 1 | 1.78 |
| Cu4S3 | KCu4S3 to K3Cu8S6 | 1 to 1.5 | 2.27 |

* * *

composition without K  step                  K per unit of it  voltage against K metal (V)
NbS2                   NbS2 to K2Nb3S6       0 to 0.67         2.56
NbS2                   K2Nb3S6 to KNbS2      0.67 to 1         0.95
Nb2PS10                Nb2PS10 to KNb2PS10   0 to 1            3.01
Nb2S11                 K3Nb2S11 to K4Nb2S11  3 to 4            2.39
Nb3S4                  Nb3S4 to KNb6S8       0 to 0.5          2.19
Ni3S4                  Ni3S4 to K2Ni3S4      0 to 2            2.25
TaPS6                  TaPS6 to KTaPS6       0 to 1            2.90

* * *

Average voltages against K, lowest structures at 0 K (±0.12 V)

composition without K: BiSe2, CoSe, CoSe2
step: BiSe2 to KBiSe2, CoSe to KCo2Se2, CoSe2 to K2CoSe2
K per unit of it: 0 to 1, 0 to 0.5, 0 to 2
voltage against K metal (V): 2.33, 1.81, 1.84